## Crystal structures (computed, machine-learned potential, ±0.05 eV per atom)

Mg14NbSi
Space group P-6m2 (No. 187), 16 atoms in the conventional cell
Cell: a = 6.247 Å, c = 9.950 Å
Mg ×3 at 0.9966 0.4983 0.0000; neighbours 10 Mg at 3.08–3.16 Å, 2 Si at 3.12 Å
Mg ×3 at 0.0057 0.5029 0.5000; neighbours 10 Mg at 3.05–3.18 Å, 2 Nb at 3.12 Å
Mg ×6 at 0.1587 0.8413 0.2472; neighbours 10 Mg at 2.97–3.27 Å, 1 Si at 3.00 Å, 1 Nb at 3.05 Å
Mg ×2 at 0.6667 0.3333 0.2547; neighbours 12 Mg at 3.05–3.13 Å
Nb ×1 at 0.0000 0.0000 0.5000; neighbours 12 Mg at 3.05–3.12 Å
Si ×1 at 0.0000 0.0000 0.0000; neighbours 12 Mg at 3.00–3.12 Å
Volume 336.2 Å³ per formula unit, formation energy 1.23 eV per formula unit
Same arrangement of atoms: Mg14CrNi, NaMg14W, Mg14CeGa, Mg14CeZr

---

Mg14NbSi
Space group Amm2 (No. 38), 32 atoms in the conventional cell
Cell: a = 10.192 Å, b = 6.049 Å, c = 10.888 Å
Mg ×2 at 0.0000 0.5000 0.6679; neighbours 12 Mg at 3.02–3.20 Å
Mg ×2 at 0.0000 0.0000 0.6678; neighbours 12 Mg at 3.02–3.19 Å
Mg ×4 at 0.5000 0.7479 0.4175; neighbours 8 Mg at 3.00–3.09 Å, 2 Nb at 3.08–3.15 Å, 2 Si at 3.11–3.12 Å
Mg ×4 at 0.0000 0.7500 0.4193; neighbours 12 Mg at 3.02–3.20 Å
Mg ×8 at 0.2608 0.7521 0.5837; neighbours 10 Mg at 3.00–3.20 Å, 1 Nb at 3.02 Å, 1 Si at 3.02 Å
Mg ×4 at 0.2541 0.0000 0.3288; neighbours 11 Mg at 3.02–3.16 Å, 1 Si at 3.05 Å
Mg ×4 at 0.2526 0.5000 0.3282; neighbours 11 Mg at 3.02–3.17 Å, 1 Nb at 3.05 Å
Nb ×2 at 0.5000 0.0000 0.6707; neighbours 10 Mg at 3.02–3.15 Å, 2 Si at 3.02 Å
Si ×2 at 0.5000 0.5000 0.6690; neighbours 10 Mg at 3.02–3.12 Å, 2 Nb at 3.02 Å
Volume 335.6 Å³ per formula unit, formation energy 1.35 eV per formula unit

---

Mg6NbSn
Space group Amm2 (No. 38), 16 atoms in the conventional cell
Cell: a = 5.099 Å, b = 5.994 Å, c = 10.966 Å
Mg ×4 at 0.5000 0.2518 0.4200; neighbours 8 Mg at 2.98–3.13 Å, 2 Nb at 3.10–3.14 Å, 2 Sn at 3.11–3.14 Å
Mg ×4 at 0.0000 0.7388 0.0815; neighbours 8 Mg at 2.86–3.22 Å, 2 Nb at 3.09 Å, 2 Sn at 3.14 Å
Mg ×2 at 0.0000 0.0000 0.3315; neighbours 10 Mg at 3.00–3.16 Å, 2 Sn at 3.11 Å
Mg ×2 at 0.0000 0.5000 0.3248; neighbours 10 Mg at 3.00–3.22 Å, 2 Nb at 3.05 Å
Nb ×2 at 0.5000 0.5000 0.1715; neighbours 2 Sn at 3.00 Å, 10 Mg at 3.05–3.14 Å
Sn ×2 at 0.5000 0.0000 0.1693; neighbours 2 Nb at 3.00 Å, 10 Mg at 3.11–3.14 Å
Volume 167.6 Å³ per formula unit, formation energy 0.53 eV per formula unit

---

Mg14NbSn
Space group P-6m2 (No. 187), 16 atoms in the conventional cell
Cell: a = 6.300 Å, c = 10.128 Å
Mg ×3 at 0.6651 0.8325 0.0000; neighbours 10 Mg at 3.13–3.18 Å, 2 Sn at 3.15 Å
Mg ×3 at 0.6697 0.8349 0.5000; neighbours 10 Mg at 3.09–3.18 Å, 2 Nb at 3.15 Å
Mg ×6 at 0.8276 0.1724 0.2546; neighbours 10 Mg at 3.04–3.26 Å, 1 Nb at 3.04 Å, 1 Sn at 3.12 Å
Mg ×2 at 0.3333 0.6667 0.2527; neighbours 12 Mg at 3.10–3.15 Å
Nb ×1 at 0.6667 0.3333 0.5000; neighbours 12 Mg at 3.04–3.15 Å
Sn ×1 at 0.6667 0.3333 0.0000; neighbours 12 Mg at 3.12–3.15 Å
Volume 348.1 Å³ per formula unit, formation energy 0.51 eV per formula unit
Same arrangement of atoms: Mg14CdBi, SrMg14Bi, SrMg14W, NaMg14Fe

---

Mg14NbSn
Space group Amm2 (No. 38), 32 atoms in the conventional cell
Cell: a = 10.293 Å, b = 6.161 Å, c = 10.958 Å
Mg ×2 at 0.0000 0.5000 0.6674; neighbours 12 Mg at 3.08–3.20 Å
Mg ×2 at 0.0000 0.0000 0.6681; neighbours 12 Mg at 3.08–3.17 Å
Mg ×4 at 0.5000 0.7489 0.4166; neighbours 8 Mg at 3.07–3.17 Å, 2 Sn at 3.12–3.16 Å, 2 Nb at 3.13–3.16 Å
Mg ×4 at 0.0000 0.7486 0.4188; neighbours 12 Mg at 3.06–3.19 Å
Mg ×8 at 0.2554 0.7559 0.5834; neighbours 10 Mg at 3.01–3.21 Å, 1 Nb at 3.08 Å, 1 Sn at 3.12 Å
Mg ×4 at 0.2462 0.0000 0.3331; neighbours 11 Mg at 3.08–3.17 Å, 1 Sn at 3.17 Å
Mg ×4 at 0.2545 0.5000 0.3280; neighbours 11 Mg at 3.07–3.21 Å, 1 Nb at 3.08 Å
Nb ×2 at 0.5000 0.0000 0.6679; neighbours 10 Mg at 3.08–3.16 Å, 2 Sn at 3.08 Å
Sn ×2 at 0.5000 0.5000 0.6693; neighbours 2 Nb at 3.08 Å, 10 Mg at 3.12–3.17 Å
Volume 347.4 Å³ per formula unit, formation energy 0.54 eV per formula unit

---

SrMg14Nb
Space group P-6m2 (No. 187), 16 atoms in the conventional cell
Cell: a = 6.519 Å, c = 10.287 Å
Sr ×1 at 0.0000 0.0000 0.0000; neighbours 12 Mg at 3.26–3.34 Å
Mg ×3 at 0.0153 0.5076 0.0000; neighbours 10 Mg at 3.11–3.41 Å, 2 Sr at 3.26 Å
Mg ×3 at 0.9943 0.4972 0.5000; neighbours 10 Mg at 3.05–3.31 Å, 2 Nb at 3.26 Å
Mg ×6 at 0.1651 0.8349 0.2689; neighbours 1 Nb at 3.02 Å, 10 Mg at 3.05–3.33 Å, 1 Sr at 3.34 Å
Mg ×2 at 0.6667 0.3333 0.2380; neighbours 12 Mg at 3.14–3.27 Å
Nb ×1 at 0.0000 0.0000 0.5000; neighbours 12 Mg at 3.02–3.26 Å
Volume 378.5 Å³ per formula unit, formation energy 2.11 eV per formula unit
Same arrangement of atoms: Mg14HfBi, Mg14NiZn, KMg14Cr, Mg14VFe